# Relaxed crystal structures (calculated, machine-learned potential, ±0.7 kcal/mol per atom)

### Li4Co2MnO7
Space group Cm (No. 8), 56 atoms in the conventional cell
Cell: a = 20.702 Å, b = 2.820 Å, c = 7.961 Å, β = 101.89 °
Li ×2 at 0.8441 0.0000 0.9528; neighbours 6 O at 1.89–2.35 Å
Li ×2 at 0.6505 0.5000 0.0737; neighbours 6 O at 1.90–2.23 Å
Li ×2 at 0.9178 0.5000 0.2148; neighbours 6 O at 1.85–2.32 Å
Li ×2 at 0.7789 0.5000 0.6377; neighbours 6 O at 1.96–2.25 Å
Li ×2 at 0.5789 0.0000 0.7846; neighbours 6 O at 1.99–2.23 Å
Li ×2 at 0.7221 0.0000 0.3405; neighbours 6 O at 1.98–2.25 Å
Li ×2 at 0.5011 0.5000 0.4911; neighbours 6 O at 2.01–2.15 Å
Li ×2 at 0.7879 0.5000 0.1465; neighbours 6 O at 2.01–2.08 Å
Mn ×2 at 0.5008 0.5000 0.0055; neighbours 6 O at 1.87–1.95 Å, 2 Mn at 2.82 Å
Mn ×2 at 0.9271 0.5000 0.7128; neighbours 6 O at 1.85–1.96 Å, 2 Mn at 2.82 Å
Co ×2 at 0.5736 0.0000 0.2853; neighbours 6 O at 1.89–1.95 Å
Co ×2 at 0.8559 0.0000 0.4253; neighbours 6 O at 1.84–2.03 Å
Co ×2 at 0.6431 0.5000 0.5685; neighbours 6 O at 1.90–1.93 Å
Co ×2 at 0.7140 0.0000 0.8606; neighbours 6 O at 1.82–1.97 Å
O ×2 at 0.9358 0.5000 0.9619; neighbours 3 Mn at 1.93–1.95 Å, 3 Li at 2.12–2.35 Å
O ×2 at 0.7128 0.0000 0.0880; neighbours 1 Co at 1.82 Å, 5 Li at 1.90–2.08 Å
O ×2 at 0.5083 0.5000 0.2435; neighbours 1 Mn at 1.87 Å, 2 Co at 1.93 Å, 3 Li at 2.01–2.32 Å
O ×2 at 0.8652 0.0000 0.6835; neighbours 2 Mn at 1.89 Å, 1 Co at 2.03 Å, 3 Li at 2.25–2.27 Å
O ×2 at 0.6479 0.5000 0.8103; neighbours 3 Co at 1.91–1.95 Å, 3 Li at 1.99–2.09 Å
O ×2 at 0.7945 0.5000 0.4030; neighbours 2 Co at 1.88 Å, 4 Li at 1.96–2.04 Å
O ×2 at 0.5779 0.0000 0.5251; neighbours 3 Co at 1.89–1.93 Å, 3 Li at 2.06–2.10 Å
O ×2 at 0.7762 0.5000 0.8823; neighbours 2 Co at 1.89 Å, 4 Li at 1.96–2.07 Å
O ×2 at 0.5651 0.0000 0.0369; neighbours 2 Mn at 1.92 Å, 1 Co at 1.95 Å, 3 Li at 2.09–2.23 Å
O ×2 at 0.8586 0.0000 0.1953; neighbours 1 Co at 1.84 Å, 5 Li at 1.85–2.01 Å
O ×2 at 0.7060 0.0000 0.6091; neighbours 3 Co at 1.90–1.97 Å, 3 Li at 2.04–2.23 Å
O ×2 at 0.9940 0.0000 0.7570; neighbours 3 Mn at 1.95 Å, 3 Li at 2.15–2.23 Å
O ×2 at 0.6361 0.5000 0.3253; neighbours 3 Co at 1.90–1.91 Å, 3 Li at 2.09–2.25 Å
O ×2 at 0.9251 0.5000 0.4792; neighbours 1 Mn at 1.85 Å, 2 Co at 1.99 Å, 3 Li at 2.08–2.10 Å
Volume 113.7 Å³ per formula unit, formation energy -598 kcal/mol

### Li9Co5Mn2O16
Space group Cm (No. 8), 64 atoms in the conventional cell
Cell: a = 20.726 Å, b = 2.828 Å, c = 9.920 Å, β = 113.85 °
Li ×2 at 0.8585 0.0000 0.0441; neighbours 6 O at 2.00–2.32 Å
Li ×2 at 0.6323 0.5000 0.9381; neighbours 6 O at 1.92–2.27 Å
Li ×2 at 0.8692 0.5000 0.8021; neighbours 6 O at 1.96–2.19 Å
Li ×2 at 0.8686 0.5000 0.3146; neighbours 6 O at 1.97–2.27 Å
Li ×2 at 0.6320 0.0000 0.1921; neighbours 6 O at 2.02–2.23 Å
Li ×2 at 0.8724 0.0000 0.5546; neighbours 6 O at 2.03–2.26 Å
Li ×2 at 0.6292 0.5000 0.4478; neighbours 6 O at 1.94–2.25 Å
Li ×2 at 0.6377 0.0000 0.7147; neighbours 5 O at 1.97–2.10 Å
Li ×2 at 0.7498 0.5000 0.8761; neighbours 6 O at 2.04–2.08 Å
Mn ×2 at 0.9987 0.0000 0.9939; neighbours 6 O at 1.82–1.97 Å
Mn ×2 at 0.9987 0.5000 0.2487; neighbours 6 O at 1.82–1.97 Å
Co ×2 at 0.5024 0.0000 0.7394; neighbours 6 O at 2.00–2.17 Å
Co ×2 at 0.7510 0.0000 0.6307; neighbours 6 O at 1.81–1.99 Å
Co ×2 at 0.5012 0.5000 0.5098; neighbours 6 O at 1.96–2.20 Å
Co ×2 at 0.7494 0.5000 0.3769; neighbours 6 O at 1.91 Å
Co ×2 at 0.7493 0.0000 0.1242; neighbours 6 O at 1.80–1.97 Å
O ×2 at 0.9451 0.5000 0.0327; neighbours 3 Mn at 1.93–1.97 Å, 3 Li at 2.19–2.32 Å
O ×2 at 0.6930 0.0000 0.9301; neighbours 1 Co at 1.80 Å, 5 Li at 1.92–2.05 Å
O ×2 at 0.9451 0.0000 0.7965; neighbours 1 Mn at 1.82 Å, 2 Co at 2.07 Å, 3 Li at 2.13–2.26 Å
O ×2 at 0.9431 0.0000 0.2691; neighbours 2 Mn at 1.89 Å, 1 Co at 2.20 Å, 3 Li at 2.21–2.27 Å
O ×2 at 0.6960 0.5000 0.1675; neighbours 3 Co at 1.92–1.95 Å, 3 Li at 2.02–2.12 Å
O ×2 at 0.9363 0.5000 0.5267; neighbours 3 Co at 2.00 Å, 3 Li at 2.00–2.03 Å
O ×2 at 0.6957 0.0000 0.4132; neighbours 3 Co at 1.92–1.99 Å, 3 Li at 2.05–2.10 Å
O ×2 at 0.6953 0.5000 0.6527; neighbours 2 Co at 1.89 Å, 4 Li at 1.94–2.10 Å
O ×2 at 0.8059 0.5000 0.1036; neighbours 2 Co at 1.90 Å, 4 Li at 1.97–2.08 Å
O ×2 at 0.5560 0.0000 0.9779; neighbours 2 Mn at 1.89 Å, 3 Li at 2.07–2.27 Å, 1 Co at 2.17 Å
O ×2 at 0.8089 0.0000 0.8248; neighbours 1 Co at 1.81 Å, 5 Li at 1.96–2.06 Å
O ×2 at 0.8025 0.0000 0.3395; neighbours 3 Co at 1.92–1.97 Å, 3 Li at 2.04 Å
O ×2 at 0.5528 0.5000 0.2093; neighbours 3 Mn at 1.94–1.97 Å, 3 Li at 2.23–2.25 Å
O ×2 at 0.8030 0.5000 0.5853; neighbours 3 Co at 1.91–1.94 Å, 3 Li at 2.03–2.13 Å
O ×2 at 0.5555 0.0000 0.4444; neighbours 1 Mn at 1.82 Å, 2 Co at 2.07 Å, 2 Li at 2.07 Å
O ×2 at 0.5663 0.5000 0.7188; neighbours 3 Co at 1.96–2.00 Å, 3 Li at 2.05 Å
Volume 265.9 Å³ per formula unit, formation energy -1335 kcal/mol

### Li9Co5Mn2O16
Space group Pm (No. 6), 32 atoms in the conventional cell
Cell: a = 9.540 Å, b = 2.815 Å, c = 9.751 Å, β = 100.14 °
Li ×1 at 0.2852 0.5000 0.1369; neighbours 6 O at 1.94–2.32 Å
Li ×1 at 0.7311 0.5000 0.3540; neighbours 6 O at 1.87–2.38 Å
Li ×1 at 0.2504 0.5000 0.6270; neighbours 6 O at 2.03–2.12 Å
Li ×1 at 0.2539 0.0000 0.3725; neighbours 6 O at 1.94–2.17 Å
Li ×1 at 0.7477 0.0000 0.6234; neighbours 6 O at 1.96–2.15 Å
Li ×1 at 0.2657 0.0000 0.8764; neighbours 6 O at 1.91–2.20 Å
Li ×1 at 0.7358 0.5000 0.8749; neighbours 6 O at 1.99–2.20 Å
Li ×1 at 0.7283 0.0000 0.1271; neighbours 6 O at 1.85–2.28 Å
Li ×1 at 0.5072 0.0000 0.2415; neighbours 6 O at 1.95–2.15 Å
Mn ×1 at 0.0034 0.0000 0.0024; neighbours 6 O at 1.89–1.91 Å, 2 Mn at 2.82 Å
Mn ×1 at 0.4963 0.5000 0.4919; neighbours 6 O at 1.77–2.01 Å, 2 Mn at 2.82 Å
Co ×1 at 0.9974 0.0000 0.5015; neighbours 6 O at 1.91–1.92 Å
Co ×1 at 0.5000 0.0000 0.7499; neighbours 6 O at 1.89–1.92 Å
Co ×1 at 0.0011 0.5000 0.7509; neighbours 6 O at 1.89–1.95 Å
Co ×1 at 0.5009 0.5000 0.0028; neighbours 6 O at 1.86–1.99 Å
Co ×1 at 0.9982 0.5000 0.2527; neighbours 6 O at 1.89–1.95 Å
O ×1 at 0.1118 0.5000 0.9391; neighbours 2 Mn at 1.91 Å, 1 Co at 1.95 Å, 3 Li at 2.20–2.31 Å
O ×1 at 0.6208 0.5000 0.1755; neighbours 5 Li at 1.85–1.95 Å, 1 Co at 1.86 Å
O ×1 at 0.1038 0.5000 0.4361; neighbours 3 Co at 1.89–1.91 Å, 3 Li at 2.12–2.17 Å
O ×1 at 0.1077 0.0000 0.1859; neighbours 1 Mn at 1.89 Å, 2 Co at 1.93 Å, 3 Li at 2.09–2.32 Å
O ×1 at 0.6125 0.0000 0.4464; neighbours 2 Mn at 1.89 Å, 4 Li at 1.96–2.11 Å
O ×1 at 0.1077 0.0000 0.6869; neighbours 3 Co at 1.90–1.92 Å, 3 Li at 2.11–2.17 Å
O ×1 at 0.6100 0.5000 0.6863; neighbours 2 Co at 1.92 Å, 1 Mn at 2.01 Å, 3 Li at 2.01–2.09 Å
O ×1 at 0.6092 0.0000 0.9314; neighbours 3 Co at 1.89–1.95 Å, 3 Li at 1.99–2.04 Å
O ×1 at 0.3788 0.5000 0.3302; neighbours 1 Mn at 1.77 Å, 5 Li at 1.94–2.15 Å
O ×1 at 0.8921 0.5000 0.5697; neighbours 3 Co at 1.89–1.91 Å, 3 Li at 2.10–2.38 Å
O ×1 at 0.3898 0.5000 0.8101; neighbours 3 Co at 1.91–1.99 Å, 3 Li at 2.02 Å
O ×1 at 0.3886 0.0000 0.5651; neighbours 1 Co at 1.92 Å, 2 Mn at 1.95 Å, 3 Li at 2.08 Å
O ×1 at 0.8930 0.0000 0.8188; neighbours 1 Mn at 1.91 Å, 2 Co at 1.93 Å, 3 Li at 2.15–2.20 Å
O ×1 at 0.3863 0.0000 0.0547; neighbours 2 Co at 1.90 Å, 4 Li at 1.91–1.98 Å
O ×1 at 0.8932 0.5000 0.0617; neighbours 2 Mn at 1.91 Å, 1 Co at 1.95 Å, 3 Li at 2.15–2.28 Å
O ×1 at 0.8919 0.0000 0.3164; neighbours 3 Co at 1.90 Å, 3 Li at 2.16–2.20 Å
Volume 257.8 Å³ per formula unit, formation energy -1388 kcal/mol

### Li9Co5Mn2O16
Space group C2/m (No. 12), 64 atoms in the conventional cell
Cell: a = 20.242 Å, b = 2.815 Å, c = 9.551 Å, β = 107.84 °
Li ×4 at 0.8186 0.5000 0.5666; neighbours 6 O at 1.90–2.16 Å
Li ×4 at 0.8202 0.0000 0.0699; neighbours 6 O at 2.00–2.21 Å
Li ×4 at 0.9466 0.0000 0.6679; neighbours 6 O at 1.89–2.37 Å
Li ×4 at 0.9420 0.5000 0.2044; neighbours 6 O at 1.87–2.26 Å
Li ×2 at 0.0000 0.5000 0.5000; neighbours 6 O at 2.04 Å
Mn ×4 at 0.2492 0.0000 0.2500; neighbours 6 O at 1.89–1.92 Å, 2 Mn at 2.81 Å
Co ×4 at 0.8770 0.0000 0.3758; neighbours 6 O at 1.84–2.05 Å
Co ×4 at 0.8762 0.5000 0.8731; neighbours 6 O at 1.89–1.97 Å
Co ×2 at 0.0000 0.0000 0.0000; neighbours 6 O at 1.92 Å
O ×4 at 0.7777 0.0000 0.3895; neighbours 2 Mn at 1.90 Å, 1 Co at 2.05 Å, 3 Li at 2.12–2.16 Å
O ×4 at 0.7822 0.5000 0.8921; neighbours 2 Mn at 1.92 Å, 1 Co at 1.97 Å, 3 Li at 2.16–2.21 Å
O ×4 at 0.9015 0.5000 0.5131; neighbours 2 Co at 1.88 Å, 4 Li at 1.90–2.04 Å
O ×4 at 0.9068 0.0000 0.0104; neighbours 3 Co at 1.89–1.92 Å, 3 Li at 2.00–2.26 Å
O ×4 at 0.0387 0.0000 0.6602; neighbours 1 Co at 1.84 Å, 5 Li at 1.87–2.05 Å
O ×4 at 0.0323 0.5000 0.1405; neighbours 3 Co at 1.90–1.92 Å, 3 Li at 2.10–2.24 Å
O ×4 at 0.1613 0.5000 0.7732; neighbours 1 Mn at 1.89 Å, 2 Co at 1.98 Å, 3 Li at 2.01–2.17 Å
O ×4 at 0.1578 0.0000 0.2688; neighbours 1 Mn at 1.91 Å, 2 Co at 1.93 Å, 3 Li at 2.05–2.37 Å
Volume 259.0 Å³ per formula unit, formation energy -1366 kcal/mol